# Relaxed crystal structure (computed, machine-learned potential, ±0.7 kcal/mol per atom)

CdCe2S4
Space group I-42d (No. 122), 28 atoms in the conventional cell
Cell: a = 8.380 Å, c = 8.832 Å
Ce ×8 at 0.8661 0.2500 0.6250
Cd ×4 at 0.5000 0.0000 0.7500
S ×16 at 0.0702 0.6936 0.9403
Volume 155.1 Å³ per formula unit, formation energy −308 kcal/mol
Same arrangement of atoms: MgDy2S4, MgLa2S4, CdPr2S4, MgY2S4

---

# Relaxed crystal structures (±0.03 eV per atom)

### Li4Co3Ni3Nb2O16
Space group P1 (No. 1), 28 atoms in the conventional cell
Cell: a = 5.666 Å, b = 5.712 Å, c = 9.382 Å, α = 91.57 °, β = 90.77 °, γ = 119.13 °
Li ×1 at 0.3368 0.6788 0.0988
Li ×1 at 0.0038 0.0089 0.0069
Li ×1 at 0.0014 0.9946 0.5072
Li ×1 at 0.6701 0.3288 0.6039
Nb ×1 at 0.3420 0.6646 0.5078
Nb ×1 at 0.6774 0.3573 0.0050
Co ×1 at 0.1679 0.8305 0.7843
Co ×1 at 0.6606 0.8313 0.7849
Co ×1 at 0.8296 0.6590 0.2843
Ni ×1 at 0.1709 0.3383 0.7853
Ni ×1 at 0.3366 0.1682 0.2841
Ni ×1 at 0.8308 0.1675 0.2840
O ×1 at 0.1520 0.8117 0.4090
O ×1 at 0.4757 0.9610 0.6674
O ×1 at 0.3377 0.6683 0.8843
O ×1 at 0.9933 0.9991 0.6942
O ×1 at 0.9928 0.9871 0.1948
O ×1 at 0.6647 0.8186 0.4058
O ×1 at 0.0367 0.5130 0.6654
O ×1 at 0.4987 0.5252 0.6584
O ×1 at 0.8420 0.6783 0.8972
O ×1 at 0.1589 0.3153 0.4058
O ×1 at 0.5239 0.4980 0.1572
O ×1 at 0.9702 0.4973 0.1570
O ×1 at 0.6708 0.3390 0.3819
O ×1 at 0.3243 0.1662 0.9043
O ×1 at 0.5175 0.0424 0.1626
O ×1 at 0.8128 0.1518 0.9106
Volume 265.0 Å³ per formula unit, formation energy -52.12 eV per formula unit

### Hf6BCl14
Space group Cmce (No. 64), 84 atoms in the conventional cell
Cell: a = 13.949 Å, b = 12.469 Å, c = 11.386 Å
Hf ×16 at 0.1180 0.5713 0.1172
Hf ×8 at 0.5000 0.3501 0.3902
B ×4 at 0.5000 0.0000 0.0000
Cl ×16 at 0.6246 0.4124 0.2484
Cl ×16 at 0.6248 0.2455 0.0077
Cl ×8 at 0.2500 0.6559 0.2500
Cl ×8 at 0.2536 0.5000 0.0000
Cl ×8 at 0.5000 0.1587 0.2631
Volume 495.1 Å³ per formula unit, formation energy -41.34 eV per formula unit

### LiVP2O8
Space group Pc (No. 7), 24 atoms in the conventional cell
Cell: a = 4.871 Å, b = 7.982 Å, c = 7.828 Å, β = 119.06 °
Li ×2 at 0.8378 0.2076 0.9182
V ×2 at 0.4929 0.2530 0.4833
P ×2 at 0.1853 0.9112 0.2471
P ×2 at 0.8420 0.4274 0.2601
O ×2 at 0.2656 0.1114 0.3050
O ×2 at 0.2186 0.8390 0.4289
O ×2 at 0.4330 0.1379 0.6902
O ×2 at 0.8555 0.9064 0.0697
O ×2 at 0.6206 0.6331 0.8442
O ×2 at 0.1772 0.4002 0.4413
O ×2 at 0.7943 0.3271 0.0923
O ×2 at 0.7769 0.6134 0.2198
Volume 133.0 Å³ per formula unit, formation energy -28.14 eV per formula unit

### Ba2BiTaO6
Space group Fm-3m (No. 225), 40 atoms in the conventional cell
Cell: a = 8.558 Å
Ba ×8 at 0.2500 0.7500 0.7500
Ta ×4 at 0.0000 0.5000 0.0000
Bi ×4 at 0.0000 0.0000 0.0000
O ×24 at 0.2314 0.0000 0.5000
Volume 156.7 Å³ per formula unit, formation energy -27.58 eV per formula unit
Same arrangement of atoms: K2LiSbBr6, Cs2HgAsBr6, Cs2NaSbI6, CeEu2WO6